## Crystal structures (calculated, machine-learned potential, ±5 kJ/mol per atom)

Be2VPt
Space group Imm2 (No. 44), 8 atoms in the conventional cell
Cell: a = 2.756 Å, b = 3.979 Å, c = 8.133 Å
Be ×2; neighbours 2 Be at 2.20 Å, 4 Pt at 2.44 Å, 4 V at 2.55–2.77 Å
Be ×2; neighbours 2 Be at 2.20 Å, 4 V at 2.43 Å, 4 Pt at 2.45–2.85 Å
V ×2; neighbours 8 Be at 2.43–2.77 Å, 4 Pt at 2.63–2.70 Å, 2 V at 2.76 Å
Pt ×2; neighbours 8 Be at 2.44–2.85 Å, 4 V at 2.63–2.70 Å, 2 Pt at 2.76 Å
Volume 44.6 Å³ per formula unit, formation energy -98 kJ/mol

---

LiV2O5
Space group P2_1/m (No. 11), 16 atoms in the conventional cell
Cell: a = 4.679 Å, b = 3.529 Å, c = 11.388 Å, β = 93.10 °
Li ×2; neighbours 5 O at 1.99–2.26 Å
O ×2; neighbours 1 V at 1.62 Å, 2 Li at 2.26 Å
O ×2; neighbours 2 V at 1.74–1.94 Å, 2 Li at 2.20 Å
O ×2; neighbours 1 V at 1.59 Å
O ×2; neighbours 3 V at 1.92–1.98 Å, 1 Li at 1.99 Å
O ×2; neighbours 3 V at 1.88–2.01 Å
V ×2; neighbours 5 O at 1.62–1.98 Å
V ×2; neighbours 5 O at 1.59–2.01 Å
Volume 93.9 Å³ per formula unit, formation energy -1888 kJ/mol


## Crystal structures (±0.05 eV/atom)

ScNiSi3
Space group Cmmm (No. 65), 20 atoms in the conventional cell
Cell: a = 3.828 Å, b = 20.607 Å, c = 3.808 Å
Sc ×4 at 0.0000 0.3309 0.0000
Si ×4 at 0.5000 0.2817 0.5000
Si ×4 at 0.0000 0.0567 0.0000
Si ×4 at 0.5000 0.0569 0.5000
Ni ×4 at 0.5000 0.3875 0.5000
Volume 75.1 Å³ per formula unit, formation energy -0.606 eV/atom

Cu2Cr3NbS8
Space group Pmn2_1 (No. 31), 28 atoms in the conventional cell
Cell: a = 7.065 Å, b = 6.947 Å, c = 9.890 Å
Nb ×2 at 0.5000 0.4743 0.7594
Cr ×2 at 0.5000 0.9970 0.7481
Cr ×4 at 0.2519 0.7442 0.5009
Cu ×2 at 0.5000 0.7699 0.1203
Cu ×2 at 0.0000 0.7610 0.8726
S ×2 at 0.5000 0.9750 0.5070
S ×4 at 0.2653 0.7500 0.7420
S ×2 at 0.5000 0.5072 0.5069
S ×2 at 0.0000 0.5057 0.5008
S ×4 at 0.7545 0.7588 0.2556
S ×2 at 0.0000 0.9726 0.4879
Volume 242.7 Å³ per formula unit, formation energy -0.872 eV/atom